Crystal structures (computed, machine-learned potential, ±1.2 kcal/mol per atom)

### Sr2SnO4
Space group P4_2/ncm (No. 138), 28 atoms in the conventional cell, origin choice 2
Cell: a = 5.724 Å, c = 12.473 Å
Sr ×8 at 0.0103 0.0103 0.1466; neighbours 9 O at 2.40–3.12 Å
Sn ×4 at 0.0000 0.0000 0.5000; neighbours 6 O at 2.02–2.05 Å
O ×8 at 0.9666 0.9666 0.3373; neighbours 1 Sn at 2.05 Å, 5 Sr at 2.40–3.12 Å
O ×4 at 0.2500 0.7500 0.0000; neighbours 2 Sn at 2.02 Å, 4 Sr at 2.73 Å
O ×4 at 0.7500 0.7500 0.5228; neighbours 2 Sn at 2.04 Å, 4 Sr at 2.61–2.87 Å
Volume 102.2 Å³ per formula unit, formation energy -445 kcal/mol

---

### MnH8C3N2O6
Space group Pna2_1 (No. 33), 80 atoms in the conventional cell
Cell: a = 8.833 Å, b = 7.814 Å, c = 11.631 Å
Mn ×4 at 0.5342 0.9989 0.1094; neighbours 6 O at 2.17 Å
H ×4 at 0.3342 0.6894 0.1122; neighbours 1 C at 1.10 Å
H ×4 at 0.2731 0.2369 0.1558; neighbours 1 C at 1.10 Å
H ×4 at 0.5447 0.9318 0.3578; neighbours 1 C at 1.10 Å
H ×4 at 0.0750 0.1256 0.3038; neighbours 1 N at 1.04 Å
H ×4 at 0.0756 0.9126 0.2788; neighbours 1 N at 1.03 Å
H ×4 at 0.1476 0.9879 0.4024; neighbours 1 N at 1.04 Å
H ×4 at 0.9060 0.1066 0.4377; neighbours 1 N at 1.02 Å
H ×4 at 0.9213 0.8981 0.4480; neighbours 1 N at 1.02 Å
C ×4 at 0.2620 0.7818 0.1571; neighbours 1 H at 1.10 Å, 2 O at 1.25 Å
C ×4 at 0.3196 0.2946 0.0775; neighbours 1 H at 1.10 Å, 2 O at 1.25 Å
C ×4 at 0.5411 0.0719 0.3596; neighbours 1 H at 1.10 Å, 2 O at 1.25 Å
N ×4 at 0.0641 0.0058 0.3411; neighbours 3 H at 1.03 Å, 1 N at 1.44 Å
N ×4 at 0.9147 0.9967 0.3909; neighbours 2 H at 1.02 Å, 1 N at 1.44 Å
O ×4 at 0.3159 0.9255 0.1816; neighbours 1 C at 1.25 Å, 1 Mn at 2.18 Å
O ×4 at 0.1280 0.7366 0.1803; neighbours 1 C at 1.26 Å, 1 Mn at 2.18 Å
O ×4 at 0.4370 0.2302 0.0350; neighbours 1 C at 1.25 Å, 1 Mn at 2.18 Å
O ×4 at 0.2509 0.4220 0.0357; neighbours 1 C at 1.26 Å, 1 Mn at 2.19 Å
O ×4 at 0.5625 0.1504 0.2661; neighbours 1 C at 1.26 Å, 1 Mn at 2.19 Å
O ×4 at 0.5161 0.1446 0.4539; neighbours 1 C at 1.25 Å, 1 Mn at 2.17 Å
Volume 200.7 Å³ per formula unit, formation energy -397 kcal/mol

---

### KNa2As
Space group Fm-3m (No. 225), 16 atoms in the conventional cell
Cell: a = 7.299 Å
K ×4 at 0.5000 0.5000 0.5000; neighbours 8 Na at 3.16 Å, 6 As at 3.65 Å
Na ×8 at 0.7500 0.2500 0.7500; neighbours 4 As at 3.16 Å, 4 K at 3.16 Å, 6 Na at 3.65 Å
As ×4 at 0.5000 0.0000 0.5000; neighbours 8 Na at 3.16 Å, 6 K at 3.65 Å
Volume 97.2 Å³ per formula unit, formation energy -44 kcal/mol

---

### K4MgMn4O8
Space group Cm (No. 8), 34 atoms in the conventional cell
Cell: a = 29.335 Å, b = 3.038 Å, c = 6.328 Å, β = 102.20 °
K ×2 at 0.4041 0.5000 0.5767; neighbours 5 O at 2.52–2.90 Å
K ×2 at 0.0791 0.0000 0.3658; neighbours 5 O at 2.66–2.72 Å
K ×2 at 0.0114 0.5000 0.7905; neighbours 6 O at 2.70–3.54 Å
K ×2 at 0.1872 0.5000 0.3553; neighbours 6 O at 2.55–3.08 Å
Mg ×2 at 0.2962 0.0000 0.7374; neighbours 3 O at 1.87 Å
Mn ×2 at 0.3840 0.5000 0.0481; neighbours 4 O at 1.98–2.21 Å
Mn ×2 at 0.9678 0.5000 0.2351; neighbours 5 O at 1.98–2.10 Å
Mn ×2 at 0.2042 0.5000 0.8492; neighbours 5 O at 2.02–2.29 Å
Mn ×2 at 0.1195 0.0000 0.8947; neighbours 5 O at 1.98–2.05 Å
O ×2 at 0.3346 0.5000 0.7767; neighbours 2 Mg at 1.88 Å, 1 Mn at 2.00 Å, 1 K at 2.62 Å
O ×2 at 0.9903 0.0000 0.4310; neighbours 2 Mn at 1.98 Å, 4 K at 2.70–2.87 Å
O ×2 at 0.2309 0.0000 0.6871; neighbours 1 Mg at 1.87 Å, 2 Mn at 2.08 Å, 2 K at 2.69 Å
O ×2 at 0.0976 0.5000 0.0485; neighbours 2 Mn at 1.98 Å, 4 K at 2.66–2.92 Å
O ×2 at 0.3971 0.0000 0.2529; neighbours 3 Mn at 1.98–2.10 Å, 2 K at 2.52 Å
O ×2 at 0.9578 0.0000 0.0176; neighbours 3 Mn at 2.03–2.21 Å, 3 K at 2.79–2.90 Å
O ×2 at 0.1263 0.5000 0.6972; neighbours 3 Mn at 2.00–2.29 Å, 4 K at 2.72–3.54 Å
O ×2 at 0.1895 0.0000 0.0334; neighbours 3 Mn at 2.02–2.05 Å, 2 K at 2.55 Å
Volume 275.6 Å³ per formula unit, formation energy -737 kcal/mol